MTaRu2 in Fm-3m (No. 225): M = Dy, Er, Tm, Yb and Lu (calculated, from a machine-learned potential, ±5 kJ/mol per atom)

| compound | a (Å) | M–Ru distance (Å) | formation energy from the elements (kJ/mol) |
| --- | --- | --- | --- |
| DyTaRu2 | 6.484 | 2.81 | -141 |
| ErTaRu2 | 6.458 | 2.80 | -166 |
| TmTaRu2 | 6.445 | 2.79 | -175 |
| YbTaRu2 | 6.428 | 2.78 | -116 |
| LuTaRu2 | 6.417 | 2.78 | -197 |